## Crystal structure (computed, ±0.7 kcal/mol per atom)

CaSm4Tm4O12
Space group P1 (No. 1), 21 atoms in the conventional cell
Cell: a = 5.830 Å, b = 6.083 Å, c = 9.207 Å, α = 82.52 °, β = 81.50 °, γ = 82.75 °
Ca ×1 at 0.3796 0.3120 0.1106; neighbours 5 O at 2.21–2.66 Å
Sm ×1 at 0.9782 0.9627 0.1771; neighbours 6 O at 2.25–3.08 Å
Sm ×1 at 0.4818 0.4406 0.7206; neighbours 7 O at 2.34–3.07 Å
Sm ×1 at 0.5651 0.6167 0.3002; neighbours 7 O at 2.22–2.86 Å
Sm ×1 at 0.0225 0.9518 0.7476; neighbours 7 O at 2.33–3.08 Å
Tm ×1 at 0.4805 0.8919 0.9436; neighbours 6 O at 2.16–3.08 Å
Tm ×1 at 0.5224 0.0500 0.5137; neighbours 5 O at 2.14–2.32 Å
Tm ×1 at 0.9237 0.4567 0.9512; neighbours 5 O at 2.16–2.33 Å
Tm ×1 at 0.0148 0.5361 0.5090; neighbours 6 O at 2.17–2.39 Å
O ×1 at 0.6225 0.0453 0.7289; neighbours 2 Tm at 2.14–2.17 Å, 2 Sm at 2.36–2.44 Å
O ×1 at 0.2097 0.2446 0.6129; neighbours 2 Tm at 2.17–2.19 Å, 2 Sm at 2.33–2.48 Å
O ×1 at 0.1685 0.1502 0.9437; neighbours 2 Tm at 2.20–2.25 Å, 1 Ca at 2.47 Å, 3 Sm at 2.47–3.07 Å
O ×1 at 0.6925 0.3724 0.4915; neighbours 2 Tm at 2.27 Å, 2 Sm at 2.30–2.34 Å
O ×1 at 0.7514 0.3060 0.1649; neighbours 1 Tm at 2.21 Å, 1 Ca at 2.29 Å, 2 Sm at 2.32–2.45 Å
O ×1 at 0.2175 0.5072 0.2932; neighbours 1 Tm at 2.17 Å, 1 Ca at 2.21 Å, 2 Sm at 2.22–3.08 Å
O ×1 at 0.8268 0.6062 0.7395; neighbours 3 Tm at 2.16–3.08 Å, 2 Sm at 2.40–2.53 Å
O ×1 at 0.2557 0.6443 0.9105; neighbours 2 Tm at 2.19–2.33 Å, 2 Sm at 2.41–2.61 Å, 1 Ca at 2.66 Å
O ×1 at 0.2959 0.7556 0.5652; neighbours 2 Tm at 2.32–2.39 Å, 3 Sm at 2.46–2.86 Å
O ×1 at 0.7835 0.7615 0.0509; neighbours 2 Tm at 2.16–2.19 Å, 3 Sm at 2.29–3.08 Å
O ×1 at 0.7960 0.8334 0.3989; neighbours 2 Tm at 2.17–2.29 Å, 2 Sm at 2.25–2.34 Å
O ×1 at 0.3658 0.9505 0.1887; neighbours 1 Ca at 2.23 Å, 2 Sm at 2.27–2.40 Å, 1 Tm at 2.32 Å
Volume 318.2 Å³ per formula unit, formation energy -1678 kcal/mol

---

## Crystal structures (±1.2 kcal/mol per atom)

### Li2PtH6O6
Space group P-31m (No. 162), 15 atoms in the conventional cell
Cell: a = 5.407 Å, c = 4.549 Å
Li ×2 at 0.6667 0.3333 0.0000
H ×6 at 0.3059 0.3059 0.4311
Pt ×1 at 0.0000 0.0000 0.0000
O ×6 at 0.3216 0.3216 0.2206
Volume 115.2 Å³ per formula unit, formation energy -428 kcal/mol

### Ba2AgZn
Space group P4/mmm (No. 123), 4 atoms in the conventional cell
Cell: a = 5.736 Å, c = 4.043 Å
Ba ×2 at 0.5000 0.0000 0.0000
Zn ×1 at 0.0000 0.0000 0.5000
Ag ×1 at 0.5000 0.5000 0.5000
Volume 133.0 Å³ per formula unit, formation energy -16 kcal/mol
Same arrangement of atoms: LiSc2Ga, NaBa2Mg, MgLa2In, Ba2AuHg

### Hg6PbP4Cl6
Space group P2_13 (No. 198), 68 atoms in the conventional cell
Cell: a = 11.853 Å
Hg ×12 at 0.7848 0.4838 0.2769
Hg ×12 at 0.4853 0.2290 0.2828
P ×4 at 0.7889 0.2889 0.2111
P ×4 at 0.6819 0.1819 0.3181
P ×4 at 0.3168 0.8168 0.6832
P ×4 at 0.2104 0.7104 0.7896
Pb ×4 at 0.9770 0.4770 0.0230
Cl ×12 at 0.5424 0.4853 0.2961
Cl ×12 at 0.7698 0.4526 0.5201
Volume 416.3 Å³ per formula unit, formation energy -228 kcal/mol
Same arrangement of atoms: Hg6SnAs4Br6

### Pt5Al21
Space group P1 (No. 1), 104 atoms in the conventional cell
Cell: a = 12.570 Å, b = 12.756 Å, c = 12.798 Å, α = 69.79 °, β = 71.96 °, γ = 66.75 °
Al: neighbours 1 to 4 Pt at 2.40–3.00 Å, 3 to 9 Al at 2.54–3.02 Å
Pt: neighbours 8 to 10 Al at 2.40–3.00 Å
Volume 433.3 Å³ per formula unit, formation energy -251 kcal/mol

### BiO2
Space group P1 (No. 1), 36 atoms in the conventional cell
Cell: a = 6.825 Å, b = 7.113 Å, c = 12.594 Å, α = 85.67 °, β = 76.22 °, γ = 75.95 °
Bi ×1 at 0.2618 0.2632 0.8703
Bi ×1 at 0.7560 0.0170 0.4090
Bi ×1 at 0.6657 0.1906 0.6608
Bi ×1 at 0.9993 0.7473 0.8950
Bi ×1 at 0.1299 0.2778 0.5122
Bi ×1 at 0.7743 0.3411 0.8748
Bi ×1 at 0.3475 0.8062 0.3420
Bi ×1 at 0.6622 0.5706 0.4888
Bi ×1 at 0.5760 0.6690 0.0801
Bi ×1 at 0.1364 0.0421 0.1079
Bi ×1 at 0.0302 0.5736 0.1791
Bi ×1 at 0.5225 0.2462 0.1902
O ×1 at 0.7170 0.6439 0.9071
O ×1 at 0.9982 0.1405 0.9422
O ×1 at 0.0460 0.4203 0.7813
O ×1 at 0.1186 0.4905 0.9778
O ×1 at 0.5475 0.2970 0.5235
O ×1 at 0.4056 0.0911 0.7308
O ×1 at 0.3876 0.0825 0.9800
O ×1 at 0.5101 0.4007 0.8028
O ×1 at 0.9314 0.0701 0.5368
O ×1 at 0.9500 0.4286 0.3986
O ×1 at 0.7841 0.4442 0.6227
O ×1 at 0.8343 0.0951 0.7775
O ×1 at 0.0561 0.8575 0.3209
O ×1 at 0.3446 0.6481 0.4864
O ×1 at 0.6820 0.8328 0.5403
O ×1 at 0.3467 0.0822 0.3899
O ×1 at 0.2807 0.7447 0.0506
O ×1 at 0.3901 0.5542 0.2381
O ×1 at 0.4296 0.9221 0.1811
O ×1 at 0.6699 0.7377 0.3348
O ×1 at 0.5595 0.3745 0.0263
O ×1 at 0.8191 0.8231 0.0544
O ×1 at 0.7850 0.4557 0.1486
O ×1 at 0.2112 0.2851 0.1824
Volume 48.0 Å³ per formula unit, formation energy -58 kcal/mol

### CoH21C2N6Cl2O5
Space group P2_12_12_1 (No. 19), 148 atoms in the conventional cell
Cell: a = 8.815 Å, b = 10.087 Å, c = 14.042 Å
Co ×4 at 0.7519 0.4839 0.8843
H ×4 at 0.4541 0.1202 0.0062
H ×4 at 0.1833 0.7735 0.5290
H ×4 at 0.9756 0.0761 0.1307
H ×4 at 0.8974 0.3220 0.4529
H ×4 at 0.0922 0.1911 0.6001
H ×4 at 0.9102 0.3379 0.3033
H ×4 at 0.2567 0.1311 0.7597
H ×4 at 0.0189 0.0999 0.6854
H ×4 at 0.9007 0.4710 0.2371
H ×4 at 0.9837 0.0636 0.5736
H ×4 at 0.2583 0.5056 0.9317
H ×4 at 0.5514 0.3516 0.9621
H ×4 at 0.4194 0.7860 0.6433
H ×4 at 0.2548 0.5372 0.2628
H ×4 at 0.5864 0.6999 0.3117
H ×4 at 0.5924 0.5508 0.0256
H ×4 at 0.1729 0.3766 0.3720
H ×4 at 0.2881 0.1099 0.9517
H ×4 at 0.1008 0.9259 0.7626
H ×4 at 0.7421 0.6777 0.2485
H ×4 at 0.7465 0.6408 0.0232
C ×4 at 0.2771 0.5735 0.1289
C ×4 at 0.1861 0.4458 0.1084
N ×4 at 0.9299 0.6255 0.3922
N ×4 at 0.1634 0.8989 0.0190
N ×4 at 0.1593 0.8704 0.7142
N ×4 at 0.4343 0.9043 0.1191
N ×4 at 0.1612 0.9118 0.2185
N ×4 at 0.8392 0.3709 0.9846
Cl ×4 at 0.5501 0.3752 0.1359
Cl ×4 at 0.0649 0.1732 0.3694
O ×4 at 0.7054 0.0316 0.6317
O ×4 at 0.8323 0.9168 0.4781
O ×4 at 0.6744 0.1433 0.4348
O ×4 at 0.2007 0.3962 0.7188
O ×4 at 0.6407 0.1166 0.8210
Volume 312.1 Å³ per formula unit, formation energy -592 kcal/mol